# Relaxed crystal structures (computed, ±3 kJ/mol per atom)

Li4Co3Ti3Sn2O16
Space group Cm (No. 8), 56 atoms in the conventional cell
Cell: a = 10.054 Å, b = 5.834 Å, c = 9.567 Å, β = 90.08 °
Li ×2; neighbours 4 O at 1.93–2.02 Å
Li ×2; neighbours 4 O at 1.77–2.02 Å
Li ×2; neighbours 4 O at 1.78–1.93 Å
Li ×2; neighbours 4 O at 1.92–1.98 Å
Ti ×2; neighbours 6 O at 1.94–1.99 Å
Ti ×4; neighbours 6 O at 1.91–2.01 Å, 1 Ti at 2.88 Å
Co ×2; neighbours 6 O at 2.03–2.09 Å
Co ×4; neighbours 6 O at 1.92–1.97 Å
Sn ×2; neighbours 6 O at 2.02–2.16 Å
Sn ×2; neighbours 6 O at 2.00–2.12 Å
O ×4; neighbours 1 Li at 1.93 Å, 1 Co at 1.97 Å, 1 Ti at 1.99 Å, 1 Sn at 2.04 Å
O ×2; neighbours 1 Li at 1.95 Å, 2 Ti at 1.98 Å, 1 Sn at 2.16 Å
O ×2; neighbours 2 Ti at 1.93 Å, 1 Li at 2.02 Å, 1 Co at 2.06 Å
O ×2; neighbours 1 Li at 1.78 Å, 2 Ti at 1.91 Å, 1 Co at 2.03 Å
O ×2; neighbours 1 Li at 1.77 Å, 2 Co at 1.92 Å, 1 Ti at 1.94 Å
O ×4; neighbours 1 Li at 1.92 Å, 1 Ti at 1.93 Å, 1 Sn at 2.09 Å, 1 Co at 2.09 Å
O ×2; neighbours 2 Ti at 2.01 Å, 1 Li at 2.02 Å, 1 Sn at 2.07 Å
O ×2; neighbours 1 Li at 1.87 Å, 2 Co at 1.96 Å, 1 Sn at 2.02 Å
O ×4; neighbours 1 Li at 1.93 Å, 1 Co at 1.94 Å, 1 Ti at 1.97 Å, 1 Sn at 2.12 Å
O ×2; neighbours 2 Co at 1.93 Å, 1 Ti at 1.94 Å, 1 Li at 1.98 Å
O ×4; neighbours 1 Li at 1.89 Å, 1 Ti at 1.98 Å, 1 Sn at 2.00 Å, 1 Co at 2.06 Å
O ×2; neighbours 2 Co at 1.92 Å, 1 Li at 1.96 Å, 1 Sn at 2.09 Å
Volume 280.6 Å³ per formula unit, formation energy -6267 kJ/mol

Li4Co3Sn2V3O16
Space group P1 (No. 1), 28 atoms in the conventional cell
Cell: a = 5.787 Å, b = 5.849 Å, c = 9.568 Å, α = 90.65 °, β = 90.05 °, γ = 119.62 °
Li ×1; neighbours 4 O at 1.90–1.97 Å
Li ×1; neighbours 4 O at 1.81–1.93 Å
Li ×1; neighbours 4 O at 1.81–1.97 Å
Li ×1; neighbours 4 O at 1.89–2.00 Å
V ×1; neighbours 6 O at 1.81–2.10 Å, 1 V at 2.86 Å
V ×1; neighbours 6 O at 1.82–2.06 Å
V ×1; neighbours 6 O at 1.77–2.09 Å, 1 V at 2.86 Å
Co ×1; neighbours 6 O at 1.89–1.97 Å
Co ×1; neighbours 6 O at 2.02–2.11 Å
Co ×1; neighbours 6 O at 2.02–2.10 Å
Sn ×1; neighbours 6 O at 1.98–2.21 Å
Sn ×1; neighbours 6 O at 1.99–2.21 Å
O ×1; neighbours 1 Li at 1.88 Å, 1 Sn at 1.98 Å, 1 Co at 2.02 Å, 1 V at 2.02 Å
O ×1; neighbours 1 Li at 1.89 Å, 2 Co at 1.90–2.04 Å, 1 Sn at 2.05 Å
O ×1; neighbours 1 V at 1.82 Å, 2 Co at 1.96–2.08 Å, 1 Li at 1.97 Å
O ×1; neighbours 1 Li at 1.81 Å, 1 V at 1.87 Å, 2 Co at 1.89–2.06 Å
O ×1; neighbours 1 Li at 1.81 Å, 2 V at 1.89 Å, 1 Co at 2.05 Å
O ×1; neighbours 1 V at 1.96 Å, 1 Li at 1.97 Å, 1 Sn at 2.02 Å, 1 Co at 2.03 Å
O ×1; neighbours 1 V at 1.87 Å, 1 Co at 1.97 Å, 1 Li at 2.00 Å, 1 Sn at 2.21 Å
O ×1; neighbours 1 V at 1.85 Å, 1 Li at 1.91 Å, 1 Co at 2.11 Å, 1 Sn at 2.13 Å
O ×1; neighbours 1 Li at 1.88 Å, 2 Co at 1.93–2.02 Å, 1 Sn at 1.99 Å
O ×1; neighbours 2 V at 1.94–2.10 Å, 1 Li at 1.95 Å, 1 Sn at 2.05 Å
O ×1; neighbours 1 Li at 1.90 Å, 1 V at 1.93 Å, 1 Sn at 2.07 Å, 1 Co at 2.08 Å
O ×1; neighbours 1 V at 1.77 Å, 1 Li at 1.96 Å, 1 Co at 2.10 Å, 1 Sn at 2.21 Å
O ×1; neighbours 2 V at 1.81–2.03 Å, 1 Li at 2.00 Å, 1 Co at 2.08 Å
O ×1; neighbours 1 Li at 1.93 Å, 1 Co at 1.96 Å, 1 Sn at 2.05 Å, 1 V at 2.06 Å
O ×1; neighbours 2 V at 1.93–2.09 Å, 1 Li at 1.93 Å, 1 Sn at 2.13 Å
O ×1; neighbours 1 Li at 1.93 Å, 1 V at 1.96 Å, 1 Sn at 2.01 Å, 1 Co at 2.06 Å
Volume 281.5 Å³ per formula unit, formation energy -5538 kJ/mol

Li4Co3TeO8
Space group R-3m (No. 166), 48 atoms in the conventional cell
Cell: a = 6.030 Å, c = 14.303 Å
Li ×3; neighbours 6 O at 2.29 Å
Li ×9; neighbours 6 O at 2.09–2.20 Å
Co ×9; neighbours 6 O at 2.02–2.14 Å
Te ×3; neighbours 6 O at 1.93 Å
O ×6; neighbours 3 Co at 2.02 Å, 3 Li at 2.20 Å
O ×18; neighbours 1 Te at 1.93 Å, 3 Li at 2.09–2.29 Å, 2 Co at 2.14 Å
Volume 150.1 Å³ per formula unit, formation energy -2589 kJ/mol
Same arrangement of atoms: Li4Co3CrO8, Li4Co3FeO8, Li4Cr3FeO8, Li4Fe3VO8

Li4CoTeO6
Space group C2 (No. 5), 24 atoms in the conventional cell
Cell: a = 5.176 Å, b = 8.887 Å, c = 5.104 Å, β = 110.48 °
Li ×2; neighbours 6 O at 2.11–2.20 Å
Li ×2; neighbours 6 O at 2.08–2.24 Å
Li ×2; neighbours 6 O at 2.07–2.31 Å
Li ×2; neighbours 6 O at 2.09–2.15 Å
Co ×2; neighbours 6 O at 2.07–2.12 Å
Te ×2; neighbours 6 O at 1.91 Å
O ×4; neighbours 1 Te at 1.92 Å, 4 Li at 2.09–2.24 Å, 1 Co at 2.12 Å
O ×4; neighbours 1 Te at 1.93 Å, 4 Li at 2.07–2.20 Å, 1 Co at 2.10 Å
O ×4; neighbours 1 Te at 1.91 Å, 1 Co at 2.07 Å, 4 Li at 2.09–2.31 Å
Volume 110.0 Å³ per formula unit, formation energy -2193 kJ/mol

Li4Co3Ti3Te2O16
Space group Cm (No. 8), 56 atoms in the conventional cell
Cell: a = 10.215 Å, b = 5.912 Å, c = 9.994 Å, β = 90.38 °
Li ×2; neighbours 4 O at 1.91–2.00 Å
Li ×2; neighbours 4 O at 1.79–2.04 Å
Li ×2; neighbours 4 O at 1.94–2.18 Å
Li ×2; neighbours 4 O at 1.95–2.15 Å
Ti ×4; neighbours 6 O at 1.78–2.27 Å, 1 Co at 2.79 Å, 1 Ti at 2.83 Å
Ti ×2; neighbours 6 O at 1.87–2.03 Å
Co ×2; neighbours 6 O at 2.03–2.11 Å, 2 Ti at 2.79 Å
Co ×4; neighbours 6 O at 1.98–2.16 Å
Te ×2; neighbours 3 O at 1.90–1.94 Å
Te ×2; neighbours 6 O at 1.91–1.98 Å
O ×4; neighbours 1 Te at 1.94 Å, 1 Ti at 2.03 Å, 1 Co at 2.14 Å, 1 Li at 2.18 Å
O ×2; neighbours 2 Ti at 1.90 Å, 1 Li at 1.99 Å
O ×2; neighbours 1 Li at 1.91 Å, 2 Ti at 1.93 Å, 1 Co at 2.04 Å
O ×2; neighbours 1 Li at 1.94 Å, 2 Ti at 1.95 Å, 1 Co at 2.03 Å
O ×2; neighbours 1 Li at 1.79 Å, 1 Ti at 1.87 Å, 2 Co at 1.98 Å
O ×4; neighbours 1 Ti at 1.78 Å, 1 Li at 1.95 Å, 1 Co at 2.10 Å
O ×2; neighbours 1 Te at 1.97 Å, 1 Li at 2.04 Å, 2 Ti at 2.17 Å
O ×2; neighbours 1 Te at 1.90 Å, 1 Li at 1.96 Å, 2 Co at 2.13 Å
O ×4; neighbours 1 Te at 1.98 Å, 1 Ti at 2.00 Å, 1 Li at 2.00 Å, 1 Co at 2.16 Å
O ×2; neighbours 1 Ti at 1.89 Å, 2 Co at 2.04 Å, 1 Li at 2.15 Å
O ×4; neighbours 1 Te at 1.91 Å, 1 Li at 2.00 Å, 1 Co at 2.11 Å, 1 Ti at 2.27 Å
O ×2; neighbours 1 Te at 1.93 Å, 1 Li at 1.95 Å, 2 Co at 2.07 Å
Volume 301.8 Å³ per formula unit, formation energy -5768 kJ/mol

Li4Co3V3Te2O16
Space group P1 (No. 1), 28 atoms in the conventional cell
Cell: a = 5.773 Å, b = 5.957 Å, c = 10.205 Å, α = 90.43 °, β = 90.21 °, γ = 118.93 °
Li ×1; neighbours 4 O at 1.99–2.17 Å
Li ×1; neighbours 4 O at 1.90–2.05 Å
Li ×1; neighbours 4 O at 1.88–1.98 Å
Li ×1; neighbours 4 O at 1.93–2.04 Å
V ×1; neighbours 6 O at 1.73–2.23 Å
V ×1; neighbours 6 O at 1.70–2.25 Å, 1 V at 2.85 Å
V ×1; neighbours 6 O at 1.70–2.14 Å, 1 V at 2.85 Å
Co ×1; neighbours 6 O at 2.02–2.16 Å
Co ×1; neighbours 6 O at 2.02–2.16 Å
Co ×1; neighbours 6 O at 2.04–2.14 Å
Te ×1; neighbours 3 O at 1.90–1.93 Å
Te ×1; neighbours 3 O at 1.90–1.92 Å
O ×1; neighbours 1 Te at 1.90 Å, 1 Li at 1.96 Å, 1 Co at 2.07 Å, 1 V at 2.25 Å
O ×1; neighbours 1 Te at 1.93 Å, 1 Li at 1.93 Å, 2 Co at 2.12 Å
O ×1; neighbours 1 V at 1.87 Å, 2 Co at 2.05 Å, 1 Li at 2.17 Å
O ×1; neighbours 1 V at 1.83 Å, 1 Li at 1.88 Å, 2 Co at 2.02 Å
O ×1; neighbours 1 Li at 1.90 Å, 2 V at 1.95–2.02 Å, 1 Co at 2.04 Å
O ×1; neighbours 1 Te at 1.92 Å, 1 Li at 1.98 Å, 1 Co at 2.11 Å, 1 V at 2.14 Å
O ×1; neighbours 1 V at 1.74 Å, 1 Li at 1.96 Å, 1 Co at 2.16 Å
O ×1; neighbours 1 V at 1.73 Å, 1 Li at 1.95 Å, 1 Co at 2.16 Å
O ×1; neighbours 1 Te at 1.92 Å, 1 Li at 2.05 Å, 2 Co at 2.06 Å
O ×1; neighbours 2 V at 1.81–1.97 Å, 1 Li at 1.90 Å
O ×1; neighbours 1 V at 1.70 Å, 1 Li at 2.01 Å, 1 Co at 2.14 Å
O ×1; neighbours 1 V at 1.70 Å, 1 Li at 1.99 Å, 1 Co at 2.11 Å
O ×1; neighbours 2 V at 1.84–2.04 Å, 1 Li at 2.04 Å, 1 Co at 2.11 Å
O ×1; neighbours 1 Te at 1.90 Å, 1 Li at 2.00 Å, 1 Co at 2.13 Å, 1 V at 2.23 Å
O ×1; neighbours 2 V at 1.91–1.96 Å, 1 Li at 1.99 Å
O ×1; neighbours 1 Te at 1.90 Å, 1 Li at 2.02 Å, 1 Co at 2.12 Å, 1 V at 2.23 Å
Volume 307.2 Å³ per formula unit, formation energy -5132 kJ/mol